# Crystal structures (computed, from a machine-learned potential, ±3 kJ/mol per atom)

### KLaNb2O7
Space group Amm2 (No. 38), 22 atoms in the conventional cell
Cell: a = 3.878 Å, b = 3.888 Å, c = 21.771 Å
K ×2; neighbours 6 O at 2.67–2.93 Å
La ×2; neighbours 12 O at 2.64–2.75 Å
Nb ×2; neighbours 6 O at 1.76–2.28 Å
Nb ×2; neighbours 6 O at 1.78–2.21 Å
O ×2; neighbours 2 Nb at 1.98 Å, 2 La at 2.69 Å
O ×2; neighbours 2 Nb at 2.00 Å, 2 La at 2.64 Å
O ×2; neighbours 2 Nb at 1.99 Å, 2 La at 2.64 Å
O ×2; neighbours 2 Nb at 1.98 Å, 2 La at 2.69 Å
O ×2; neighbours 1 Nb at 1.76 Å, 2 K at 2.67 Å
O ×2; neighbours 1 Nb at 1.78 Å, 4 K at 2.93 Å
O ×2; neighbours 2 Nb at 2.21–2.28 Å, 4 La at 2.75 Å
Volume 164.1 Å³ per formula unit, formation energy -3271 kJ/mol

### KLaNb4O12
Space group Pm (No. 6), 18 atoms in the conventional cell
Cell: a = 5.597 Å, b = 7.782 Å, c = 5.647 Å, β = 90.61 °
K ×1; neighbours 12 O at 2.62–3.03 Å
La ×1; neighbours 12 O at 2.42–3.23 Å
Nb ×2; neighbours 6 O at 1.85–2.16 Å
Nb ×2; neighbours 6 O at 1.86–2.15 Å
O ×2; neighbours 2 Nb at 1.85–2.15 Å, 1 La at 2.78 Å, 1 K at 2.79 Å
O ×2; neighbours 2 Nb at 1.86–2.16 Å, 1 La at 2.64 Å, 1 K at 2.91 Å
O ×2; neighbours 2 Nb at 1.88–2.12 Å, 1 La at 2.65 Å, 1 K at 2.85 Å
O ×2; neighbours 2 Nb at 1.88–2.11 Å, 1 La at 2.66 Å, 1 K at 3.03 Å
O ×1; neighbours 2 Nb at 2.00 Å, 2 La at 2.42–3.23 Å
O ×1; neighbours 2 Nb at 1.95 Å, 2 K at 2.69–2.90 Å
O ×1; neighbours 2 Nb at 1.99 Å, 2 La at 2.52–3.08 Å
O ×1; neighbours 2 Nb at 1.94 Å, 2 K at 2.62–3.03 Å
Volume 246.0 Å³ per formula unit, formation energy -5144 kJ/mol

### K2LaNb5O15
Space group P1 (No. 1), 46 atoms in the conventional cell
Cell: a = 3.939 Å, b = 12.541 Å, c = 12.565 Å, α = 90.04 °, β = 90.21 °, γ = 90.02 °
K ×1; neighbours 13 O at 2.76–3.52 Å
K ×1; neighbours 13 O at 2.76–3.48 Å
K ×1; neighbours 12 O at 2.80–3.40 Å
K ×1; neighbours 12 O at 2.80–3.37 Å
La ×1; neighbours 12 O at 2.56–2.83 Å
La ×1; neighbours 12 O at 2.55–2.84 Å
Nb ×1; neighbours 6 O at 1.86–2.09 Å
Nb ×1; neighbours 6 O at 1.88–2.12 Å
Nb ×1; neighbours 6 O at 1.80–2.15 Å
Nb ×1; neighbours 6 O at 1.85–2.10 Å
Nb ×1; neighbours 6 O at 1.84–2.13 Å
Nb ×1; neighbours 6 O at 1.87–2.08 Å
Nb ×1; neighbours 6 O at 1.89–2.12 Å
Nb ×1; neighbours 6 O at 1.84–2.14 Å
Nb ×1; neighbours 6 O at 1.85–2.12 Å
Nb ×1; neighbours 6 O at 1.80–2.14 Å
O ×1; neighbours 2 Nb at 1.94–2.10 Å, 2 La at 2.69–2.83 Å, 2 K at 3.30 Å
O ×1; neighbours 2 Nb at 1.99–2.09 Å, 2 La at 2.58–2.70 Å, 1 K at 3.52 Å
O ×1; neighbours 2 Nb at 1.90–2.08 Å, 1 La at 2.60 Å, 2 K at 3.31–3.40 Å
O ×1; neighbours 2 Nb at 1.95–2.12 Å, 2 La at 2.65–2.80 Å, 2 K at 3.27–3.39 Å
O ×1; neighbours 2 Nb at 1.91–2.02 Å, 2 K at 2.76–2.86 Å
O ×1; neighbours 2 Nb at 1.92–1.94 Å, 2 K at 2.77–2.88 Å
O ×1; neighbours 2 Nb at 1.84–2.06 Å, 2 K at 2.93–2.95 Å
O ×1; neighbours 2 Nb at 1.84–2.06 Å, 2 K at 2.88–2.99 Å
O ×1; neighbours 2 Nb at 1.88–2.06 Å, 2 K at 2.80 Å
O ×1; neighbours 2 Nb at 1.91–1.96 Å, 2 K at 2.86–2.88 Å
O ×1; neighbours 2 Nb at 1.91–1.96 Å, 2 K at 2.82–2.94 Å
O ×1; neighbours 2 Nb at 1.93–2.12 Å, 2 La at 2.70–2.84 Å, 2 K at 3.24–3.34 Å
O ×1; neighbours 2 Nb at 2.00–2.08 Å, 2 La at 2.57–2.69 Å
O ×1; neighbours 2 Nb at 1.87–2.08 Å, 1 La at 2.72 Å, 2 K at 3.10–3.41 Å
O ×1; neighbours 2 Nb at 1.90–2.04 Å, 2 K at 2.80 Å
O ×1; neighbours 2 Nb at 1.85–2.03 Å, 2 K at 2.97 Å
O ×1; neighbours 2 Nb at 1.90–2.08 Å, 1 La at 2.66 Å, 1 K at 3.08 Å
O ×1; neighbours 2 Nb at 1.86–2.09 Å, 1 La at 2.71 Å, 2 K at 3.12–3.40 Å
O ×1; neighbours 2 Nb at 1.80–2.15 Å, 2 K at 2.98–3.10 Å
O ×1; neighbours 2 Nb at 1.95–2.12 Å, 2 La at 2.66–2.79 Å, 2 K at 3.31 Å
O ×1; neighbours 2 Nb at 1.89–2.09 Å, 1 La at 2.65 Å, 1 K at 3.09 Å
O ×1; neighbours 2 Nb at 1.89–2.09 Å, 1 La at 2.61 Å, 2 K at 3.31–3.37 Å
O ×1; neighbours 2 Nb at 1.93–2.07 Å, 1 La at 2.56 Å, 1 K at 3.26 Å
O ×1; neighbours 2 Nb at 1.94–2.14 Å, 2 La at 2.61–2.73 Å, 1 K at 3.48 Å
O ×1; neighbours 2 Nb at 1.93 Å, 2 K at 2.82 Å
O ×1; neighbours 2 Nb at 1.89–2.05 Å, 2 K at 2.76–2.86 Å
O ×1; neighbours 2 Nb at 1.95–2.05 Å, 1 La at 2.55 Å, 1 K at 3.26 Å
O ×1; neighbours 2 Nb at 1.95–2.13 Å, 2 La at 2.60–2.71 Å
O ×1; neighbours 2 Nb at 1.80–2.14 Å, 2 K at 2.97–3.11 Å
O ×1; neighbours 2 Nb at 1.85–2.02 Å, 2 K at 2.92–3.04 Å
Volume 310.3 Å³ per formula unit, formation energy -6602 kJ/mol

### KLaTiNbO6
Space group F-43m (No. 216), 40 atoms in the conventional cell
Cell: a = 7.893 Å
K ×4; neighbours 12 O at 2.79 Å
La ×4; neighbours 12 O at 2.79 Å
Ti ×4; neighbours 6 O at 1.96 Å
Nb ×4; neighbours 6 O at 1.98 Å
O ×24; neighbours 1 Ti at 1.96 Å, 1 Nb at 1.98 Å, 2 La at 2.79 Å, 2 K at 2.79 Å
Volume 122.9 Å³ per formula unit, formation energy -3023 kJ/mol